# LiF with fluorides of the 3d metals (calculated, from a machine-learned potential, ±5 kJ/mol)

element: Mn, Fe, Ni, Cu
reaction: MnF2 + 2 LiF = Li2MnF4, FeF2 + 2 LiF = Li2FeF4, NiF2 + 2 LiF = Li2NiF4, CuF2 + 2 LiF = Li2CuF4
reaction energy per formula unit formed (kJ/mol): 23, 20, 6, 15

* * *

# LiF with fluorides of the 3d metals (±0.04 eV)

element,reaction,reaction energy per formula unit formed (eV)
Mn,MnF2 + LiF → LiMnF3,0.11
Fe,FeF2 + LiF → LiFeF3,0.12
Ni,NiF2 + LiF → LiNiF3,0.11
Cu,CuF2 + LiF → LiCuF3,0.11